# Crystal structures (calculated, ±0.03 eV/atom)

Mg6LaHfO8
Space group Pm (No. 6), 16 atoms in the conventional cell
Cell: a = 4.172 Å, b = 4.172 Å, c = 11.629 Å, β = 90.14 °
La ×1 at 0.9976 0.5000 0.9889; neighbours 4 O at 2.43 Å
Hf ×1 at 0.0007 0.5000 0.4792; neighbours 6 O at 2.03–2.11 Å
Mg ×1 at 0.4981 0.0000 0.1016; neighbours 5 O at 2.09 Å
Mg ×1 at 0.5007 0.0000 0.4761; neighbours 6 O at 2.01–2.26 Å
Mg ×1 at 0.4993 0.5000 0.2709; neighbours 6 O at 2.03–2.22 Å
Mg ×1 at 0.5020 0.5000 0.7063; neighbours 4 O at 2.17–2.19 Å
Mg ×1 at 0.9993 0.0000 0.2709; neighbours 6 O at 2.03–2.22 Å
Mg ×1 at 0.0024 0.0000 0.7063; neighbours 4 O at 2.17–2.19 Å
O ×1 at 0.9995 0.5000 0.2978; neighbours 1 Hf at 2.11 Å, 4 Mg at 2.11 Å
O ×1 at 0.0019 0.5000 0.6534; neighbours 1 Hf at 2.03 Å, 4 Mg at 2.17 Å
O ×1 at 0.4993 0.0000 0.2822; neighbours 6 Mg at 2.09–2.26 Å
O ×1 at 0.5018 0.0000 0.6488; neighbours 5 Mg at 2.01–2.19 Å
O ×1 at 0.4982 0.5000 0.0967; neighbours 3 Mg at 2.03–2.09 Å, 2 La at 2.43 Å
O ×1 at 0.5006 0.5000 0.4622; neighbours 3 Mg at 2.09–2.22 Å, 2 Hf at 2.10 Å
O ×1 at 0.9981 0.0000 0.0967; neighbours 3 Mg at 2.03–2.09 Å, 2 La at 2.43 Å
O ×1 at 0.0006 0.0000 0.4621; neighbours 3 Mg at 2.09–2.22 Å, 2 Hf at 2.10 Å
Volume 202.4 Å³ per formula unit, formation energy -2.865 eV/atom

Fe4O7F
Space group Cm (No. 8), 24 atoms in the conventional cell
Cell: a = 8.695 Å, b = 6.383 Å, c = 5.706 Å, β = 130.74 °
Fe ×2 at 0.2727 0.0000 0.2714; neighbours 5 O at 1.87–1.94 Å, 1 F at 2.15 Å
Fe ×2 at 0.7406 0.5000 0.7451; neighbours 6 O at 1.86–2.05 Å
Fe ×2 at 0.2414 0.5000 0.9973; neighbours 5 O at 1.92–1.97 Å, 1 F at 2.02 Å
Fe ×2 at 0.7406 0.0000 0.4781; neighbours 5 O at 1.79–2.00 Å, 1 F at 1.99 Å
O ×2 at 0.5518 0.0000 0.0645; neighbours 3 Fe at 1.79–2.05 Å
O ×2 at 0.5676 0.0000 0.5538; neighbours 3 Fe at 1.82–1.94 Å
O ×4 at 0.2488 0.1907 0.0004; neighbours 3 Fe at 1.86–1.97 Å
O ×4 at 0.7531 0.6865 0.5040; neighbours 3 Fe at 1.87–2.00 Å
O ×2 at 0.9354 0.0000 0.4441; neighbours 3 Fe at 1.83–2.01 Å
F ×2 at 0.9462 0.0000 0.9369; neighbours 3 Fe at 1.99–2.15 Å
Volume 120.0 Å³ per formula unit, formation energy -1.448 eV/atom

AgO2F
Space group C222_1 (No. 20), 16 atoms in the conventional cell
Cell: a = 6.374 Å, b = 6.834 Å, c = 4.849 Å
Ag ×4 at 0.5000 0.7854 0.7500; neighbours 4 O at 2.08–2.71 Å, 2 F at 2.11 Å
O ×8 at 0.8687 0.0906 0.4692; neighbours 1 O at 1.27 Å, 2 Ag at 2.08–2.71 Å
F ×4 at 0.6413 0.0000 0.0000; neighbours 2 Ag at 2.11 Å
Volume 52.8 Å³ per formula unit, formation energy -0.315 eV/atom

K2BeF4
Space group Pnma (No. 62), 28 atoms in the conventional cell
Cell: a = 7.234 Å, b = 5.590 Å, c = 9.760 Å
K ×4 at 0.9862 0.7500 0.3087; neighbours 9 F at 2.62–2.98 Å
K ×4 at 0.1574 0.7500 0.9085; neighbours 11 F at 2.64–3.31 Å
Be ×4 at 0.2337 0.7500 0.5799; neighbours 4 F at 1.54–1.55 Å
F ×8 at 0.3101 0.9749 0.6519; neighbours 1 Be at 1.54 Å, 5 K at 2.62–3.01 Å
F ×4 at 0.5215 0.7500 0.9152; neighbours 1 Be at 1.54 Å, 5 K at 2.64–3.31 Å
F ×4 at 0.8085 0.7500 0.0691; neighbours 1 Be at 1.55 Å, 5 K at 2.62–2.97 Å
Volume 98.7 Å³ per formula unit, formation energy -3.360 eV/atom